Ba3Sn2P4 polymorphs (computed, machine-learned potential, ±1.4 kcal/mol)

A) P2_1/c, 271.3 Å³ per formula unit, relative energy 0.0 kcal/mol
   Ba: 6 P at 3.16–3.44 Å, 3 Sn at 3.68–4.41 Å, 8 to 9 Ba at 4.13–4.89 Å
   Sn: 3 P at 2.49–2.60 Å, 1 Sn at 2.78 Å, 3 to 6 Ba at 3.68–4.41 Å
   P: 1 to 2 Sn at 2.49–2.60 Å, 4 to 5 Ba at 3.16–3.44 Å
B) P2_1/c, 272.1 Å³ per formula unit, relative energy 0.3 kcal/mol
   Ba: 6 P at 3.17–3.39 Å, 2 to 5 Sn at 3.71–4.38 Å, 8 to 9 Ba at 4.17–5.12 Å
   Sn: 3 P at 2.50–2.60 Å, 1 to 2 Sn at 2.80–3.36 Å, 4 to 5 Ba at 3.71–4.38 Å
   P: 1 to 2 Sn at 2.50–2.60 Å, 4 to 5 Ba at 3.17–3.39 Å

---

Ba3Sr polymorphs (±7 meV/atom)

A) P6_3/mmc, 242.9 Å³ per formula unit, energy above the lowest 14 meV/atom
   Ba: 8 Ba at 4.40–4.43 Å, 4 Sr at 4.40–4.42 Å
   Sr: 12 Ba at 4.40–4.42 Å

B) I4/mmm, 245.2 Å³ per formula unit, energy above the lowest 18 meV/atom
   Ba: 8 Ba at 4.40–4.44 Å, 4 Sr at 4.44 Å
   Ba: 4 Sr at 4.40 Å, 8 Ba at 4.44 Å
   Sr: 12 Ba at 4.40–4.44 Å

C) Fm-3m, 236.8 Å³ per formula unit, energy above the lowest 0 meV/atom
   Ba: 10 Ba at 4.25–4.91 Å, 4 Sr at 4.25 Å
   Ba: 8 Ba at 4.25 Å, 6 Sr at 4.91 Å
   Sr: 14 Ba at 4.25–4.91 Å